# Crystal structures (calculated, machine-learned potential, ±0.03 eV/atom)

MgMn5TiP6O24
Space group P1 (No. 1), 37 atoms in the conventional cell
Cell: a = 8.507 Å, b = 8.608 Å, c = 8.628 Å, α = 60.92 °, β = 89.49 °, γ = 60.83 °
Mg ×1 at 0.8638 0.2493 0.6335
Ti ×1 at 0.1577 0.6839 0.4691
Mn ×1 at 0.0224 0.9649 0.0289
Mn ×1 at 0.6064 0.7574 0.8883
Mn ×1 at 0.5047 0.0059 0.4953
Mn ×1 at 0.7900 0.4803 0.2606
Mn ×1 at 0.3507 0.2997 0.0681
P ×1 at 0.9601 0.7841 0.7672
P ×1 at 0.5405 0.4915 0.7651
P ×1 at 0.2462 0.2101 0.7655
P ×1 at 0.7590 0.7853 0.2709
P ×1 at 0.4642 0.4832 0.2705
P ×1 at 0.0648 0.1764 0.2631
O ×1 at 0.4643 0.4330 0.9305
O ×1 at 0.3472 0.1788 0.9324
O ×1 at 0.0849 0.5621 0.9361
O ×1 at 0.9594 0.9424 0.8030
O ×1 at 0.0347 0.8028 0.5962
O ×1 at 0.7580 0.8464 0.7084
O ×1 at 0.7317 0.2996 0.8095
O ×1 at 0.5433 0.6881 0.7079
O ×1 at 0.8079 0.5597 0.4292
O ×1 at 0.3848 0.0705 0.7038
O ×1 at 0.9281 0.8054 0.2654
O ×1 at 0.6337 0.3624 0.4363
O ×1 at 0.3984 0.5626 0.5950
O ×1 at 0.0932 0.1646 0.8085
O ×1 at 0.5997 0.9555 0.2851
O ×1 at 0.1527 0.4441 0.5967
O ×1 at 0.4409 0.3177 0.2676
O ×1 at 0.2729 0.6458 0.2693
O ×1 at 0.2469 0.1689 0.2598
O ×1 at 0.0068 0.1918 0.4296
O ×1 at 0.0889 0.9892 0.2645
O ×1 at 0.8874 0.3864 0.1016
O ×1 at 0.7168 0.7778 0.1004
O ×1 at 0.5135 0.6086 0.1030
Volume 460.0 Å³ per formula unit, formation energy -2.510 eV/atom

KNb3P3O15
Space group Pc (No. 7), 88 atoms in the conventional cell
Cell: a = 6.456 Å, b = 14.717 Å, c = 14.699 Å, β = 115.24 °
K ×2 at 0.1492 0.9177 0.4880
K ×2 at 0.8510 0.4193 0.0079
Nb ×2 at 0.4314 0.8619 0.9370
Nb ×2 at 0.5706 0.6382 0.0644
Nb ×2 at 0.3523 0.2764 0.8564
Nb ×2 at 0.6437 0.2238 0.1396
Nb ×2 at 0.6949 0.9732 0.1919
Nb ×2 at 0.3049 0.5267 0.8088
P ×2 at 0.8744 0.8713 0.8745
P ×2 at 0.1248 0.6275 0.1244
P ×2 at 0.2692 0.0470 0.7714
P ×2 at 0.7302 0.4517 0.2283
P ×2 at 0.2066 0.7466 0.7058
P ×2 at 0.7951 0.7533 0.2960
O ×2 at 0.5568 0.9241 0.0667
O ×2 at 0.4431 0.5768 0.9335
O ×2 at 0.3153 0.1434 0.8123
O ×2 at 0.6846 0.3551 0.1874
O ×2 at 0.8006 0.7979 0.7954
O ×2 at 0.1964 0.7018 0.2022
O ×2 at 0.2879 0.8041 0.8001
O ×2 at 0.7162 0.6936 0.2027
O ×2 at 0.3409 0.9846 0.8624
O ×2 at 0.6584 0.5140 0.1372
O ×2 at 0.8405 0.0321 0.3319
O ×2 at 0.1598 0.4685 0.6684
O ×2 at 0.7358 0.8651 0.9369
O ×2 at 0.8696 0.6355 0.0536
O ×2 at 0.1295 0.1375 0.4451
O ×2 at 0.2642 0.3667 0.5623
O ×2 at 0.7597 0.8541 0.2691
O ×2 at 0.2360 0.6454 0.7285
O ×2 at 0.0121 0.9661 0.2021
O ×2 at 0.6020 0.5261 0.7926
O ×2 at 0.3972 0.0245 0.7070
O ×2 at 0.9869 0.4648 0.2979
O ×2 at 0.5029 0.2481 0.0029
O ×2 at 0.3338 0.7743 0.6430
O ×2 at 0.0482 0.7373 0.3648
O ×2 at 0.9530 0.2344 0.1384
O ×2 at 0.6703 0.2735 0.8598
O ×2 at 0.5024 0.7500 0.0020
O ×2 at 0.6362 0.0954 0.1348
O ×2 at 0.3614 0.4053 0.8646
Volume 315.9 Å³ per formula unit, formation energy -2.696 eV/atom